Crystal structure (computed, machine-learned potential, ±0.03 eV per atom)

### Ca2Mn3Si3O14
Space group P-1 (No. 2), 44 atoms in the conventional cell
Cell: a = 5.833 Å, b = 8.563 Å, c = 10.172 Å, α = 106.05 °, β = 90.66 °, γ = 90.61 °
Ca ×2 at 0.7476 0.3354 0.1817
Ca ×2 at 0.7539 0.2416 0.8183
Mn ×1 at 0.5000 0.5000 0.5000
Mn ×1 at 0.0000 0.5000 0.5000
Mn ×1 at 0.5000 0.0000 0.0000
Mn ×1 at 0.0000 0.0000 0.0000
Mn ×1 at 0.5000 0.0000 0.5000
Mn ×1 at 0.0000 0.0000 0.5000
Si ×2 at 0.7472 0.6663 0.0085
Si ×2 at 0.7617 0.7997 0.6928
Si ×2 at 0.7472 0.7164 0.3174
O ×2 at 0.7487 0.6130 0.1565
O ×2 at 0.7492 0.4102 0.5612
O ×2 at 0.7490 0.0886 0.4364
O ×2 at 0.7513 0.9134 0.5836
O ×2 at 0.5142 0.7720 0.0101
O ×2 at 0.0187 0.2214 0.9881
O ×2 at 0.7554 0.0578 0.1126
O ×2 at 0.7785 0.9368 0.8433
O ×2 at 0.5181 0.8190 0.3457
O ×2 at 0.0209 0.1796 0.6539
O ×2 at 0.5324 0.6867 0.6627
O ×2 at 0.0174 0.3149 0.3425
O ×2 at 0.7484 0.5763 0.4023
O ×2 at 0.7541 0.5075 0.8875
Volume 244.1 Å³ per formula unit, formation energy -57.67 eV per formula unit